Lowest-energy products of mixtures of solids, 0 K (computed, from a machine-learned potential)

Lu2Se3 + 2 Er ⟶ Lu + 2 ErSe + LuSe   -24 ± 6 kcal/mol
Mn3N2 + TbN: no products of lower energy found

---

BaI2 + Hg: no products of lower energy found

NiI2 + PbI2: no products of lower energy found

Lu2S3 + Rh2S3: no products of lower energy found

PrBr3 + AuBr3: no products of lower energy found

---

CCl4 + NbCl5: no products of lower energy found
TcF4 + AsF3: no products of lower energy found
OsTe2 + PtTe2: no products of lower energy found

---

UO3 + Ac2O3: no products of lower energy found
DyBr3 + CdBr2: no products of lower energy found
Sm2Te3 + Gd2Te3: no products of lower energy found
Tm2S3 + Co: no products of lower energy found
EuF2 + CeF3: no products of lower energy found
Dy2Te3 + Mo: no products of lower energy found
ZrS2 + BeS: no products of lower energy found
GaN + Hf3N4: no products of lower energy found
2 SnSe2 + Rb2Se → Rb2Sn2Se5   -33 ± 6 kcal/mol
TmCl3 + Re: no products of lower energy found

---

AgBr + GaBr3: no products of lower energy found
Pr2O3 + W: no products of lower energy found

---

CdO + CuO: no products of lower energy found
PmCl3 + 3 Rb ⟶ Pm + 3 RbCl   -3.50 ± 0.14 eV
3 HgI2 + 2 Nd ⟶ 3 Hg + 2 NdI3   -9.04 ± 0.2 eV
Er2Te3 + Cu: no products of lower energy found
PdS2 + 2 Na2S ⟶ 2 NaS + Na2PdS2   -0.32 ± 0.2 eV
3 Np2S5 + 10 Eu ⟶ Np + 10 EuS + 5 NpS   -35.86 ± 3 eV